Lowest-energy products of mixtures of solids, 0 K (computed)

TiSe2 + Os: no products of lower energy found
2 ZnCl2 + Hf → 2 Zn + HfCl4   -39 ± 3 kcal/mol
MgBr2 + PrBr3: no products of lower energy found

* * *

TiSe2 + Ho2Se3: no products of lower energy found
Sc2Se3 + Np2Se5: no products of lower energy found
TaF5 + In: no products of lower energy found
2 CCl3 + 3 TlCl ⟶ 2 C + 3 TlCl3   −27 ± 6 kcal/mol
RuSe2 + Sm2Se3: no products of lower energy found
PCl3 + HCl: no products of lower energy found